Relaxed crystal structures (calculated, machine-learned potential, ±0.05 eV per atom)

MgTi3H8
Space group Pm-3m (No. 221), 12 atoms in the conventional cell
Cell: a = 4.436 Å
Mg ×1 at 0.0000 0.0000 0.0000
Ti ×3 at 0.5000 0.5000 0.0000
H ×8 at 0.2559 0.2559 0.7441
Volume 87.3 Å³ per formula unit, formation energy -4.93 eV per formula unit
Same arrangement of atoms: K8SbO3, Na8N3O, Rb8SbO3, Rb8AsO3

---

Na3B
Space group Fm-3m (No. 225), 16 atoms in the conventional cell
Cell: a = 6.977 Å
Na ×8 at 0.2500 0.2500 0.7500
Na ×4 at 0.0000 0.0000 0.0000
B ×4 at 0.0000 0.0000 0.5000
Volume 84.9 Å³ per formula unit, formation energy 3.22 eV per formula unit
Same arrangement of atoms: Na3Ga, Mg3Ga, Li3Ga, Na3In

---

TlCl3
Space group P2_1/c (No. 14), 16 atoms in the conventional cell
Cell: a = 5.881 Å, b = 10.446 Å, c = 7.056 Å, β = 91.18 °
Tl ×4 at 0.9286 0.5691 0.7510
Cl ×4 at 0.7290 0.7652 0.7656
Cl ×4 at 0.7654 0.4041 0.9540
Cl ×4 at 0.7413 0.0694 0.9545
Volume 108.3 Å³ per formula unit, formation energy -3.12 eV per formula unit

---

LiSrSb
Space group Pnma (No. 62), 12 atoms in the conventional cell
Cell: a = 7.983 Å, b = 4.783 Å, c = 8.410 Å
Sr ×4 at 0.4961 0.2500 0.7925
Li ×4 at 0.3413 0.2500 0.4247
Sb ×4 at 0.2763 0.7500 0.5936
Volume 80.3 Å³ per formula unit, formation energy -3.35 eV per formula unit

---

AgBi6S9
Space group C2/m (No. 12), 32 atoms in the conventional cell
Cell: a = 13.232 Å, b = 4.112 Å, c = 14.777 Å, β = 99.47 °
Ag ×2 at 0.0000 0.5000 0.5000
Bi ×4 at 0.1463 0.0000 0.0680
Bi ×4 at 0.4381 0.0000 0.1904
Bi ×4 at 0.2563 0.0000 0.6201
S ×4 at 0.2871 0.5000 0.1209
S ×4 at 0.3807 0.0000 0.3511
S ×4 at 0.0787 0.0000 0.2312
S ×4 at 0.1408 0.0000 0.4608
S ×2 at 0.0000 0.5000 0.0000
Volume 396.6 Å³ per formula unit, formation energy -4.12 eV per formula unit

---

Co2N6Br3O3
Space group P2_1 (No. 4), 28 atoms in the conventional cell
Cell: a = 6.579 Å, b = 8.455 Å, c = 10.192 Å, β = 100.02 °
Co ×2 at 0.6852 0.7236 0.0040
Co ×2 at 0.6353 0.7059 0.3146
Br ×2 at 0.6540 0.5553 0.7159
Br ×2 at 0.6723 0.9804 0.6492
Br ×2 at 0.8766 0.3457 0.2045
N ×2 at 0.7099 0.9017 0.9683
N ×2 at 0.6758 0.5718 0.8941
N ×2 at 0.9759 0.7115 0.1279
N ×2 at 0.5716 0.5746 0.4361
N ×2 at 0.8450 0.3524 0.4210
N ×2 at 0.8098 0.8190 0.3790
O ×2 at 0.1208 0.7170 0.0826
O ×2 at 0.5614 0.6964 0.1463
O ×2 at 0.2374 0.7465 0.5482
Volume 279.2 Å³ per formula unit, formation energy 12.23 eV per formula unit

---

Relaxed crystal structures (±1.2 kcal/mol per atom)

CoN5Br3
Space group P1 (No. 1), 36 atoms in the conventional cell
Cell: a = 6.874 Å, b = 8.520 Å, c = 12.921 Å, α = 84.57 °, β = 82.83 °, γ = 89.78 °
Co ×1; neighbours 4 N at 1.69–2.08 Å, 3 Br at 3.08–3.18 Å
Co ×1; neighbours 3 N at 1.69–1.90 Å, 3 Br at 2.57–3.06 Å
Co ×1; neighbours 3 N at 1.64–1.88 Å, 3 Br at 2.63–3.19 Å
Co ×1; neighbours 3 N at 1.67–1.93 Å, 4 Br at 2.73–3.16 Å
Br ×1; neighbours 1 N at 1.84 Å, 1 Co at 3.06 Å
Br ×1; neighbours 1 N at 1.82 Å, 1 Co at 3.11 Å
Br ×1; neighbours 1 N at 1.81 Å, 1 Co at 3.02 Å
Br ×1; neighbours 1 N at 1.80 Å
Br ×1; neighbours 1 N at 1.91 Å, 1 Co at 2.89 Å
Br ×1; neighbours 1 N at 1.90 Å, 1 Co at 3.18 Å
Br ×1; neighbours 1 N at 1.89 Å, 1 Co at 3.10 Å
Br ×1; neighbours 1 N at 1.89 Å, 1 Co at 3.19 Å
Br ×1; neighbours 1 N at 1.89 Å, 1 Co at 3.16 Å
Br ×1; neighbours 1 N at 1.92 Å, 2 Co at 2.57–3.11 Å
Br ×1; neighbours 1 N at 1.90 Å, 1 Co at 2.63 Å
Br ×1; neighbours 1 N at 1.94 Å, 2 Co at 2.73–3.08 Å
N ×1; neighbours 2 N at 1.15–1.21 Å
N ×1; neighbours 2 N at 1.14–1.22 Å
N ×1; neighbours 2 N at 1.14–1.22 Å
N ×1; neighbours 2 N at 1.13–1.24 Å
N ×1; neighbours 1 Co at 1.69 Å, 1 Br at 1.82 Å
N ×1; neighbours 1 Co at 1.69 Å, 1 Br at 1.84 Å
N ×1; neighbours 1 Co at 1.64 Å, 1 Br at 1.80 Å
N ×1; neighbours 1 Co at 1.67 Å, 1 Br at 1.81 Å
N ×1; neighbours 1 Co at 1.87 Å, 2 Br at 1.90–1.94 Å
N ×1; neighbours 1 Co at 1.83 Å, 2 Br at 1.90–1.91 Å
N ×1; neighbours 1 Co at 1.87 Å, 2 Br at 1.89–1.92 Å
N ×1; neighbours 1 Co at 1.82 Å, 2 Br at 1.89 Å
N ×1; neighbours 1 N at 1.21 Å, 1 Co at 1.89 Å
N ×1; neighbours 1 N at 1.14 Å
N ×1; neighbours 1 N at 1.14 Å
N ×1; neighbours 1 N at 1.13 Å
N ×1; neighbours 1 N at 1.22 Å, 1 Co at 1.88 Å
N ×1; neighbours 1 N at 1.24 Å, 2 Co at 1.93–2.08 Å
N ×1; neighbours 1 N at 1.15 Å
N ×1; neighbours 1 N at 1.22 Å, 1 Co at 1.90 Å
Volume 186.9 Å³ per formula unit, formation energy 191 kcal/mol

Li22Cu21Si14
Space group P3_1 (No. 144), 171 atoms in the conventional cell
Cell: a = 13.989 Å, c = 13.624 Å
Li ×3; neighbours 4 Si at 2.54–2.76 Å, 3 Cu at 2.56–2.65 Å, 6 Li at 2.69–3.19 Å
Li ×3; neighbours 3 Cu at 2.53–2.57 Å, 5 Li at 2.58–3.18 Å, 3 Si at 2.61–2.69 Å
Li ×3; neighbours 5 Cu at 2.65–2.85 Å, 5 Li at 2.71–3.10 Å, 3 Si at 2.75–2.88 Å
Li ×3; neighbours 5 Li at 2.69–3.13 Å, 6 Cu at 2.71–2.89 Å, 4 Si at 2.83–2.85 Å
Li ×3; neighbours 7 Cu at 2.73–2.89 Å, 4 Si at 2.75–2.94 Å, 4 Li at 2.77–2.93 Å
Li ×3; neighbours 5 Cu at 2.70–2.79 Å, 6 Li at 2.71–3.16 Å, 4 Si at 2.78–2.93 Å
Li ×3; neighbours 5 Li at 2.67–3.08 Å, 5 Cu at 2.68–2.83 Å, 4 Si at 2.73–2.98 Å
Li ×3; neighbours 8 Cu at 2.70–3.22 Å, 4 Si at 2.77–2.86 Å, 4 Li at 2.86–2.90 Å
Li ×3; neighbours 4 Li at 2.64–3.03 Å, 6 Cu at 2.69–3.02 Å, 4 Si at 2.81–2.93 Å
Li ×3; neighbours 8 Cu at 2.72–3.18 Å, 4 Si at 2.77–2.87 Å, 4 Li at 2.86–3.07 Å
Li ×3; neighbours 5 Cu at 2.66–2.86 Å, 5 Li at 2.67–3.19 Å, 4 Si at 2.77–2.96 Å
Li ×3; neighbours 8 Cu at 2.70–3.01 Å, 5 Si at 2.74–2.98 Å, 3 Li at 2.84–3.07 Å
Li ×3; neighbours 6 Cu at 2.71–3.05 Å, 4 Si at 2.77–2.83 Å, 4 Li at 2.82–3.10 Å
Li ×3; neighbours 4 Li at 2.58–2.92 Å, 6 Cu at 2.70–2.86 Å, 4 Si at 2.81–2.91 Å
Li ×3; neighbours 8 Cu at 2.67–3.00 Å, 5 Si at 2.72–2.91 Å, 3 Li at 2.82–2.93 Å
Li ×3; neighbours 6 Cu at 2.70–2.97 Å, 4 Li at 2.82–3.02 Å, 4 Si at 2.83–2.86 Å
Li ×3; neighbours 6 Cu at 2.66–2.96 Å, 4 Si at 2.79–2.88 Å, 4 Li at 2.84–3.03 Å
Li ×3; neighbours 7 Cu at 2.69–2.85 Å, 3 Si at 2.75–2.79 Å, 5 Li at 2.82–3.18 Å
Li ×3; neighbours 6 Cu at 2.67–2.96 Å, 4 Si at 2.75–2.89 Å, 4 Li at 2.81–3.03 Å
Li ×3; neighbours 3 Cu at 2.52–2.61 Å, 3 Si at 2.63–2.68 Å, 4 Li at 2.64–3.16 Å
Li ×3; neighbours 5 Li at 2.69–3.17 Å, 6 Cu at 2.70–2.96 Å, 4 Si at 2.80–2.85 Å
Li ×3; neighbours 4 Si at 2.54–2.73 Å, 3 Cu at 2.56–2.67 Å, 5 Li at 2.69–3.17 Å
Cu ×3; neighbours 3 Si at 2.32–2.38 Å, 2 Cu at 2.54 Å, 7 Li at 2.56–3.05 Å
Cu ×3; neighbours 3 Si at 2.36–2.48 Å, 3 Cu at 2.49–2.53 Å, 6 Li at 2.67–2.97 Å
Cu ×3; neighbours 3 Si at 2.38–2.51 Å, 3 Cu at 2.51 Å, 6 Li at 2.67–2.95 Å
Cu ×3; neighbours 2 Si at 2.33–2.41 Å, 4 Cu at 2.53–2.61 Å, 6 Li at 2.70–2.82 Å
Cu ×3; neighbours 3 Si at 2.32–2.41 Å, 4 Cu at 2.42–2.58 Å, 5 Li at 2.70–2.88 Å
Cu ×3; neighbours 3 Si at 2.34–2.48 Å, 6 Li at 2.52–2.82 Å, 3 Cu at 2.52–2.56 Å
Cu ×3; neighbours 3 Si at 2.37–2.47 Å, 3 Cu at 2.49–2.63 Å, 6 Li at 2.56–2.83 Å
Cu ×3; neighbours 4 Si at 2.31–2.46 Å, 4 Cu at 2.48–2.56 Å, 4 Li at 2.74–2.79 Å
Cu ×3; neighbours 3 Si at 2.35–2.37 Å, 2 Cu at 2.47–2.53 Å, 7 Li at 2.61–3.07 Å
Cu ×3; neighbours 4 Si at 2.33–2.51 Å, 2 Cu at 2.48–2.61 Å, 6 Li at 2.67–2.96 Å
Cu ×3; neighbours 3 Si at 2.35–2.51 Å, 3 Cu at 2.46–2.58 Å, 6 Li at 2.56–2.81 Å
Cu ×3; neighbours 4 Si at 2.38–2.51 Å, 2 Cu at 2.47–2.52 Å, 6 Li at 2.66–3.18 Å
Cu ×3; neighbours 2 Si at 2.36 Å, 4 Cu at 2.52–2.58 Å, 6 Li at 2.68–2.85 Å
Cu ×3; neighbours 3 Si at 2.30–2.41 Å, 3 Cu at 2.44–2.54 Å, 6 Li at 2.63–3.03 Å
Cu ×3; neighbours 3 Si at 2.35–2.52 Å, 3 Cu at 2.46–2.53 Å, 6 Li at 2.66–2.98 Å
Cu ×3; neighbours 3 Si at 2.38–2.45 Å, 2 Cu at 2.42–2.52 Å, 7 Li at 2.53–3.00 Å
Cu ×3; neighbours 2 Si at 2.35–2.37 Å, 4 Cu at 2.52–2.60 Å, 6 Li at 2.65–2.87 Å
Cu ×3; neighbours 3 Si at 2.37–2.46 Å, 2 Cu at 2.49–2.58 Å, 7 Li at 2.54–2.96 Å
Cu ×3; neighbours 4 Si at 2.35–2.49 Å, 2 Cu at 2.44–2.53 Å, 6 Li at 2.66–3.22 Å
Cu ×3; neighbours 4 Si at 2.30–2.52 Å, 3 Cu at 2.53–2.63 Å, 5 Li at 2.75–2.85 Å
Cu ×3; neighbours 4 Si at 2.35–2.51 Å, 2 Cu at 2.54–2.60 Å, 6 Li at 2.65–2.97 Å
Si ×3; neighbours 6 Cu at 2.32–2.48 Å, 6 Li at 2.75–2.86 Å
Si ×3; neighbours 3 Cu at 2.49–2.52 Å, 5 Li at 2.54–2.98 Å, 2 Si at 2.64–2.66 Å
Si ×3; neighbours 5 Cu at 2.31–2.44 Å, 6 Li at 2.65–2.91 Å
Si ×3; neighbours 4 Cu at 2.35–2.38 Å, 7 Li at 2.64–2.90 Å
Si ×3; neighbours 6 Cu at 2.34–2.51 Å, 6 Li at 2.74–2.83 Å
Si ×3; neighbours 3 Cu at 2.46–2.51 Å, 3 Li at 2.54–2.93 Å
Si ×3; neighbours 6 Cu at 2.30–2.48 Å, 1 Si at 2.64 Å, 5 Li at 2.75–2.90 Å
Si ×3; neighbours 5 Cu at 2.36–2.46 Å, 7 Li at 2.63–2.85 Å
Si ×3; neighbours 5 Cu at 2.30–2.45 Å, 1 Si at 2.66 Å, 6 Li at 2.76–2.89 Å
Si ×3; neighbours 5 Cu at 2.32–2.52 Å, 7 Li at 2.61–2.91 Å
Si ×3; neighbours 4 Cu at 2.34–2.38 Å, 8 Li at 2.63–2.89 Å
Si ×3; neighbours 5 Cu at 2.33–2.51 Å, 6 Li at 2.68–2.88 Å
Si ×3; neighbours 4 Cu at 2.33–2.35 Å, 7 Li at 2.66–2.98 Å
Si ×3; neighbours 5 Cu at 2.33–2.47 Å, 7 Li at 2.63–2.93 Å
Volume 769.7 Å³ per formula unit, formation energy -282 kcal/mol

Na2AlGe2
Space group C2/m (No. 12), 10 atoms in the conventional cell
Cell: a = 4.830 Å, b = 3.927 Å, c = 11.505 Å, β = 95.24 °
Na ×4; neighbours 4 Ge at 2.99–3.36 Å, 10 Na at 3.11–4.05 Å
Al ×2; neighbours 6 Ge at 2.58–2.78 Å
Ge ×4; neighbours 3 Al at 2.58–2.78 Å, 4 Na at 2.99–3.36 Å
Volume 108.7 Å³ per formula unit, formation energy 10 kcal/mol

AgC4NCl2
Space group P1 (No. 1), 16 atoms in the conventional cell
Cell: a = 5.521 Å, b = 6.836 Å, c = 8.527 Å, α = 66.71 °, β = 77.35 °, γ = 86.49 °
Ag ×1; neighbours 1 C at 2.06 Å, 1 Cl at 2.36 Å
Ag ×1; neighbours 1 N at 2.11 Å, 1 Cl at 2.36 Å
C ×1; neighbours 2 C at 1.45 Å, 1 N at 1.50 Å, 1 Cl at 1.68 Å
C ×1; neighbours 2 C at 1.35–1.45 Å, 1 Cl at 1.69 Å
C ×1; neighbours 3 C at 1.33–1.49 Å
C ×1; neighbours 3 C at 1.33–1.49 Å
C ×1; neighbours 3 C at 1.45–1.72 Å, 1 N at 1.50 Å
C ×1; neighbours 1 C at 1.35 Å, 1 N at 1.42 Å, 1 Cl at 1.69 Å
C ×1; neighbours 3 C at 1.45–1.72 Å, 1 N at 1.50 Å
C ×1; neighbours 1 N at 1.32 Å, 1 C at 1.49 Å, 1 Ag at 2.06 Å
N ×1; neighbours 3 C at 1.50 Å
N ×1; neighbours 2 C at 1.32–1.42 Å, 1 Ag at 2.11 Å
Cl ×1; neighbours 1 C at 1.68 Å
Cl ×1; neighbours 1 C at 1.69 Å
Cl ×1; neighbours 2 Ag at 2.36 Å
Cl ×1; neighbours 1 C at 1.69 Å
Volume 144.2 Å³ per formula unit, formation energy 113 kcal/mol

Y2U3O11
Space group Immm (No. 71), 32 atoms in the conventional cell
Cell: a = 3.748 Å, b = 5.391 Å, c = 18.573 Å
Y ×4; neighbours 8 O at 2.29–2.36 Å
U ×4; neighbours 10 O at 2.17–2.62 Å
U ×2; neighbours 10 O at 2.21–2.70 Å
O ×8; neighbours 1 U at 2.17 Å, 3 Y at 2.32–2.36 Å
O ×8; neighbours 3 U at 2.26–2.35 Å, 1 Y at 2.29 Å
O ×4; neighbours 4 U at 2.21–2.38 Å
O ×2; neighbours 6 U at 2.62–2.70 Å
Volume 187.7 Å³ per formula unit, formation energy -1295 kcal/mol

Cu2Cr3NbS8
Space group P2_1 (No. 4), 28 atoms in the conventional cell
Cell: a = 6.296 Å, b = 10.819 Å, c = 7.043 Å, β = 98.14 °
Nb ×2; neighbours 6 S at 2.37–2.56 Å
Cr ×2; neighbours 6 S at 2.30–2.50 Å
Cr ×2; neighbours 5 S at 2.29–2.44 Å
Cr ×2; neighbours 6 S at 2.35–2.51 Å
Cu ×2; neighbours 5 S at 2.24–2.52 Å
Cu ×2; neighbours 4 S at 2.24–2.38 Å
S ×2; neighbours 1 Cu at 2.29 Å, 2 Cr at 2.38–2.41 Å, 1 Nb at 2.50 Å
S ×2; neighbours 2 Cr at 2.38–2.50 Å, 2 Cu at 2.38–2.52 Å, 1 Nb at 2.44 Å
S ×2; neighbours 1 Cu at 2.32 Å, 2 Cr at 2.39 Å, 1 Nb at 2.44 Å
S ×2; neighbours 1 Cu at 2.24 Å, 2 Cr at 2.30–2.34 Å, 1 Nb at 2.56 Å
S ×2; neighbours 1 Nb at 2.37 Å, 1 Cu at 2.39 Å, 1 Cr at 2.51 Å
S ×2; neighbours 2 Cu at 2.26–2.30 Å, 2 Cr at 2.33–2.35 Å
S ×2; neighbours 3 Cr at 2.44–2.49 Å, 1 Nb at 2.53 Å
S ×2; neighbours 1 Cu at 2.24 Å, 3 Cr at 2.29–2.37 Å
Volume 237.4 Å³ per formula unit, formation energy -212 kcal/mol

Be2HfPt
Space group R3m (No. 160), 12 atoms in the conventional cell
Cell: a = 3.905 Å, c = 13.034 Å
Hf ×3; neighbours 10 Be at 2.63–3.38 Å, 4 Pt at 2.69–2.80 Å, 6 Hf at 3.90 Å
Be ×3; neighbours 3 Be at 2.39 Å, 3 Pt at 2.46 Å, 4 Hf at 2.63–2.83 Å
Be ×3; neighbours 3 Pt at 2.26 Å, 3 Be at 2.39 Å, 6 Hf at 2.90–3.38 Å
Pt ×3; neighbours 6 Be at 2.26–2.46 Å, 4 Hf at 2.69–2.80 Å
Volume 57.4 Å³ per formula unit, formation energy -42 kcal/mol

AlBiCl6
Space group P2_1/c (No. 14), 32 atoms in the conventional cell
Cell: a = 7.637 Å, b = 11.788 Å, c = 10.118 Å, β = 93.78 °
Al ×4; neighbours 4 Cl at 2.13–2.15 Å
Bi ×4; neighbours 7 Cl at 2.41–3.31 Å
Cl ×4; neighbours 1 Bi at 2.41 Å
Cl ×4; neighbours 1 Al at 2.13 Å, 1 Bi at 3.08 Å
Cl ×4; neighbours 1 Al at 2.15 Å, 1 Bi at 2.99 Å
Cl ×4; neighbours 1 Al at 2.13 Å, 1 Bi at 3.31 Å
Cl ×4; neighbours 2 Bi at 2.66 Å
Cl ×4; neighbours 1 Al at 2.14 Å, 1 Bi at 3.00 Å
Volume 227.2 Å³ per formula unit, formation energy -262 kcal/mol